## LCoGe (Pnma), L = Tb, Dy, Ho, Er, Tm, Yb and Lu (computed, ±0.05 eV/atom)

compound,a (Å),b (Å),c (Å),volume per formula unit (Å³),L–Co distance (Å),formation energy from the elements (eV/atom)
TbCoGe,6.944,4.223,7.149,52.4,2.88,-0.734
DyCoGe,6.893,4.208,7.142,51.8,2.86,-0.749
HoCoGe,6.854,4.193,7.141,51.3,2.85,-0.760
ErCoGe,6.815,4.176,7.145,50.8,2.84,-0.767
TmCoGe,6.772,4.160,7.156,50.4,2.84,-0.764
YbCoGe,6.805,4.171,7.114,50.5,2.84,-0.556
LuCoGe,6.692,4.133,7.180,49.6,2.84,-0.771

* * *

## Polymorphs of Li2CoGeO4 (±5 kJ/mol)

A) Pmn2_1, 85.2 Å³ per formula unit, relative energy 0.8 kJ/mol; a = 6.272 Å, b = 5.450 Å, c = 4.985 Å
   Li (0.751, 0.167, 0.006): 4 O at 1.94–1.97 Å
   Co (0.500, 0.669, 0.006): 4 O at 1.98 Å
   Ge (0.500, 0.328, 0.499): 4 O at 1.75 Å
   O (0.500, 0.329, 0.147): 1 Ge at 1.76 Å, 2 Li at 1.94 Å, 1 Co at 1.98 Å
   O (0.500, 0.635, 0.608): 1 Ge at 1.76 Å, 2 Li at 1.97 Å, 1 Co at 1.99 Å
   O (0.771, 0.825, 0.114): 1 Ge at 1.75 Å, 2 Li at 1.94–1.96 Å, 1 Co at 1.98 Å
B) Pc, 86.0 Å³ per formula unit, relative energy 0.0 kJ/mol; a = 4.997 Å, b = 5.443 Å, c = 8.054 Å, β = 128.3 °
   Li (0.255, 0.163, 0.753): 4 O at 1.97–2.00 Å
   Li (0.506, 0.673, 0.005): 4 O at 1.93–1.98 Å
   Co (1.000, 0.335, 0.999): 4 O at 1.96–1.99 Å
   Ge (0.749, 0.833, 0.753): 4 O at 1.75 Å
   O (0.397, 0.825, 0.753): 1 Ge at 1.76 Å, 2 Li at 1.93–1.97 Å, 1 Co at 1.97 Å
   O (0.630, 0.322, 0.025): 1 Ge at 1.76 Å, 2 Li at 1.98–2.00 Å, 1 Co at 1.99 Å
   O (0.091, 0.319, 0.482): 1 Ge at 1.76 Å, 1 Co at 1.96 Å, 2 Li at 1.96–1.99 Å
   O (0.861, 0.863, 0.253): 1 Ge at 1.75 Å, 2 Li at 1.95 Å, 1 Co at 1.97 Å